Crystal structures (computed, from a machine-learned potential, ±1.2 kcal/mol per atom)

### ErAl3
Space group Pm-3m (No. 221), 4 atoms in the conventional cell
Cell: a = 4.199 Å
Er ×1; neighbours 12 Al at 2.97 Å, 6 Er at 4.20 Å
Al ×3; neighbours 4 Er at 2.97 Å, 8 Al at 2.97 Å
Volume 74.0 Å³ per formula unit, formation energy -45 kcal/mol
Same arrangement of atoms: GdTl3, MoCo3, NbRu3, ScNi3

### MgCe3
Space group Pmm2 (No. 25), 4 atoms in the conventional cell
Cell: a = 3.439 Å, b = 5.734 Å, c = 5.942 Å
Ce ×1; neighbours 10 Ce at 3.27–3.60 Å, 2 Mg at 3.56 Å
Ce ×1; neighbours 14 Ce at 3.27–5.07 Å, 4 Mg at 3.41 Å
Ce ×1; neighbours 4 Mg at 3.36–3.51 Å, 14 Ce at 3.43–5.07 Å
Mg ×1; neighbours 10 Ce at 3.36–3.56 Å, 2 Mg at 3.44 Å
Volume 117.2 Å³ per formula unit, formation energy -2 kcal/mol

### Rb2LiNd2W4O16
Space group P1 (No. 1), 25 atoms in the conventional cell
Cell: a = 7.444 Å, b = 7.469 Å, c = 7.741 Å, α = 88.41 °, β = 63.11 °, γ = 62.35 °
Rb ×1; neighbours 12 O at 2.83–3.62 Å
Rb ×1; neighbours 13 O at 2.78–3.55 Å
Li ×1; neighbours 4 O at 1.88–2.19 Å
Nd ×1; neighbours 8 O at 2.28–3.00 Å
Nd ×1; neighbours 8 O at 2.32–2.96 Å
W ×1; neighbours 6 O at 1.82–2.12 Å
W ×1; neighbours 6 O at 1.80–2.16 Å
W ×1; neighbours 6 O at 1.78–2.23 Å
W ×1; neighbours 6 O at 1.78–2.24 Å
O ×1; neighbours 2 W at 1.92–2.16 Å, 1 Nd at 2.32 Å, 1 Rb at 3.06 Å
O ×1; neighbours 1 W at 1.79 Å, 1 Nd at 2.39 Å, 2 Rb at 2.79–3.43 Å
O ×1; neighbours 1 W at 1.85 Å, 1 Li at 1.88 Å, 2 Nd at 2.39–3.00 Å, 1 Rb at 3.19 Å
O ×1; neighbours 1 W at 1.84 Å, 2 Nd at 2.45–2.61 Å, 1 Rb at 3.11 Å
O ×1; neighbours 2 W at 2.00 Å, 1 Li at 2.04 Å, 2 Rb at 3.16–3.21 Å
O ×1; neighbours 2 W at 1.78–2.23 Å, 2 Rb at 2.78–2.87 Å
O ×1; neighbours 1 W at 1.82 Å, 2 Nd at 2.49–2.64 Å, 2 Rb at 2.96–3.49 Å
O ×1; neighbours 2 W at 2.00–2.10 Å, 1 Nd at 2.35 Å, 1 Rb at 3.06 Å
O ×1; neighbours 1 W at 1.78 Å, 1 Nd at 2.38 Å, 2 Rb at 2.89–3.40 Å
O ×1; neighbours 1 W at 1.80 Å, 1 Nd at 2.34 Å, 2 Rb at 2.84–3.55 Å
O ×1; neighbours 2 W at 1.92–2.12 Å, 1 Nd at 2.33 Å, 1 Rb at 3.01 Å
O ×1; neighbours 1 W at 1.81 Å, 2 Nd at 2.41–2.96 Å, 1 Rb at 3.21 Å
O ×1; neighbours 2 W at 1.82–2.24 Å, 1 Li at 2.19 Å, 2 Rb at 2.99–3.09 Å
O ×1; neighbours 2 W at 1.92–2.00 Å, 2 Rb at 2.83–2.86 Å
O ×1; neighbours 1 W at 1.87 Å, 1 Li at 1.96 Å, 1 Nd at 2.28 Å, 2 Rb at 2.90–3.62 Å
O ×1; neighbours 2 W at 1.98–2.10 Å, 1 Nd at 2.32 Å, 1 Rb at 3.14 Å
Volume 330.9 Å³ per formula unit, formation energy -1510 kcal/mol